# Bond lengths by coordination number (calculated, from a machine-learned potential)

| bond | neighbours | average length, median (Å) | average length, middle 80% (Å) | crystals | example |
| --- | --- | --- | --- | --- | --- |
| Co–O | 2 | 1.78 | 1.75–1.83 | 15 | BaMgCo2NdO5 |
| Co–O | 3 | 1.86 | 1.77–1.91 | 48 | Na3CoO3 |
| Co–O | 4 | 1.94 | 1.82–1.99 | 655 | Li4CoO4 |
| Co–O | 5 | 2.02 | 1.89–2.10 | 319 | BaCoTm2O5 |
| Co–O | 6 | 1.93 | 1.88–2.12 | 3165 | Li4Co3Sn5O16 |
| Co–O | 7 | 2.15 | 2.00–2.23 | 4 | AgCoN3O9 |
| Co–O | 8 | 2.27 | 2.15–2.35 | 5 | Co3AlSi3O12 |


# Co3XO8, X = Ti, V, Cr, Mn, Fe and Ni, space group P6_3mc (No. 186) (±0.03 eV/atom)

| compound | a (Å) | c (Å) | volume per formula unit (Å³) | energy of formation (eV/atom) |
| --- | --- | --- | --- | --- |
| Co3TiO8 | 5.576 | 8.780 | 118.2 | −1.454 |
| Co3VO8 | 5.583 | 8.643 | 116.7 | −1.352 |
| Co3CrO8 | 5.574 | 8.497 | 114.3 | −1.196 |
| Co3MnO8 | 5.552 | 8.489 | 113.3 | −1.139 |
| Co3FeO8 | 5.546 | 8.427 | 112.2 | −1.010 |
| Co3NiO8 | 5.544 | 8.404 | 111.9 | −0.880 |


# L2CoO3, L = K, Rb and Cs, space group Cmce (No. 64)

compound,a (Å),b (Å),c (Å),L–O distance (Å),formation energy (eV/atom)
K2CoO3,5.708,11.227,12.565,2.70,-1.415
Rb2CoO3,5.833,11.706,13.089,2.84,-1.403
Cs2CoO3,5.979,12.402,13.652,3.01,-1.415


# Average voltages against Li, lowest structures at 0 K

composition without Li: Co3SbO8, Co3TiO8, Co6P7O24
step: Li2Co3SbO8 to Li4Co3SbO8, Li2Co3TiO8 to Li4Co3TiO8, Co6P7O24 to LiCo6P7O24
Li per unit of it: 2 to 4, 2 to 4, 0 to 1
voltage against Li metal (V): 2.32, 3.22, 4.73
± (V): 0.13, 0.13, 0.3


# Average voltages against Li, lowest structures at 0 K (±0.13 V)

composition without Li	step	Li per unit of it	voltage against Li metal (V)
CoNbO4	CoNbO4 to LiCoNbO4	0 to 1	3.48
CoNiO4	LiCoNiO4 to Li2CoNiO4	1 to 2	3.18
CoNi3O8	Li2CoNi3O8 to Li4CoNi3O8	2 to 4	3.26
CoNi4O8	CoNi4O8 to Li3CoNi4O8	0 to 3	3.74


# Lowest-energy products of mixtures of solids, 0 K

4 CoO + 3 Re = Co3O4 + Re3Co   -3 ± 5 kcal/mol
B2S3 + IrS2: no products of lower energy found
Ho2Se3 + 2 La = Ho + HoSe + 2 LaSe   -49 ± 6 kcal/mol
Tm2O3 + Th: no products of lower energy found
CrO3 + Ag2O = Ag2CrO4   -24 ± 3 kcal/mol
H2S + PbS: no products of lower energy found


3 CoO + PbO → Pb + Co3O4   -12 ± 15 kJ/mol
2 KCl + TbCl3 → K2TbCl5   -52 ± 6 kJ/mol
UTe3 + Gd2Te3 → 2 GdTe2 + UTe2   -3 ± 30 kJ/mol
3 IrSe2 + 4 W → WIr3 + 3 WSe2   -352 ± 50 kJ/mol
CuF2 + YbF3: no products of lower energy found
2 VCl5 + 3 Pb → 3 PbCl2 + 2 VCl2   -807 ± 30 kJ/mol
XeF6 + 2 Ce → Xe + 2 CeF3   -3085 ± 17 kJ/mol
2 BF3 + SrF2 → SrB2F8   -157 ± 8 kJ/mol
CoI2 + ZrI4: no products of lower energy found
ThCl4 + KCl: no products of lower energy found


# Bond lengths by coordination number

bond       neighbours  average length, median (Å)  average length, middle 80% (Å)  crystals  example
Co(III)–O  6           1.94                        1.90–2.02                       155       CaCoNdO4
Rh(III)–O  6           2.04                        2.02–2.06                       27        Sr3YRhO6
Ir(III)–O  6           2.05                        2.02–2.08                       5         AlIrO3


# LCoO3, L = Ca, Sr and Ba, space group Pm-3m (No. 221) (±0.03 eV/atom)

compound	a (Å)	volume per formula unit (Å³)	L–O distance (Å)	formation energy from the elements (eV/atom)
CaCoO3	3.727	51.8	2.64	-1.853
SrCoO3	3.800	54.9	2.69	-1.903
BaCoO3	3.915	60.0	2.77	-1.841


# Lowest-energy products of mixtures of solids, 0 K

CoO + Au: no products of lower energy found
HfSe2 + Dy2Se3: no products of lower energy found
CeF3 + PF5: no products of lower energy found
LaN + LuN: no products of lower energy found
2 DyI3 + 3 Tm = 2 Dy + 3 TmI2   -55 ± 5 kcal/mol
ZnS + Sn: no products of lower energy found